Relaxed crystal structure (computed, machine-learned potential, ±0.05 eV/atom)

### MgH6Br2
Space group P1 (No. 1), 9 atoms in the conventional cell
Cell: a = 3.915 Å, b = 3.927 Å, c = 10.720 Å, α = 82.66 °, β = 82.58 °, γ = 67.07 °
Mg ×1; neighbours 2 H at 1.92 Å, 6 Br at 2.65–2.86 Å
H ×1; neighbours 1 H at 0.74 Å
H ×1; neighbours 1 H at 0.74 Å
H ×1; neighbours 1 Mg at 1.92 Å
H ×1; neighbours 1 Mg at 1.92 Å
H ×1; neighbours 1 H at 0.74 Å
H ×1; neighbours 1 H at 0.74 Å
Br ×1; neighbours 3 Mg at 2.65–2.86 Å
Br ×1; neighbours 3 Mg at 2.65–2.86 Å
Volume 150.0 Å³ per formula unit, formation energy -0.078 eV/atom